Bond lengths by coordination number (computed)

bond     neighbours  average length, median (Å)  average length, middle 80% (Å)  crystals  example
V(II)–O  4           2.06                        2.02–2.16                       6         Li6V9P8O32
V(II)–O  5           2.14                        2.09–2.15                       13        BaMgVO3
V(II)–O  6           2.15                        2.11–2.20                       93        Li2V3P4O14

* * *

| bond | neighbours | average length, median (Å) | average length, middle 80% (Å) | crystals | example |
| --- | --- | --- | --- | --- | --- |
| Mo(II)–O | 6 | 2.17 | 2.04–2.21 | 5 | MgZnLa2MoO6 |

* * *

| bond | neighbours | average length, median (Å) | average length, middle 80% (Å) | crystals | example |
| --- | --- | --- | --- | --- | --- |
| Mn(V)–N | 4 | 1.77 | 1.74–1.86 | 8 | KMnN2 |

* * *

| bond | neighbours | average length, median (Å) | average length, middle 80% (Å) | crystals | example |
| --- | --- | --- | --- | --- | --- |
| Nd(II)–O | 12 | 2.92 | 2.90–2.93 | 4 | BaNdZr2O6 |

* * *

bond: Ni(IV)–F
neighbours: 6
average length, median (Å): 1.77
average length, middle 80% (Å): 1.77–1.78
crystals: 11
example: K2NiF6

* * *

| bond | neighbours | average length, median (Å) | average length, middle 80% (Å) | crystals | example |
| --- | --- | --- | --- | --- | --- |
| Ni(I)–N | 2 | 1.82 | 1.76–1.88 | 7 | CaNiN |